Relaxed crystal structure (computed, ±0.05 eV per atom)

Sr3IrN3
Space group P6_3/m (No. 176), 14 atoms in the conventional cell
Cell: a = 7.655 Å, c = 5.279 Å
Sr ×6 at 0.9027 0.6361 0.2500; neighbours 5 N at 2.62–2.89 Å
Ir ×2 at 0.6667 0.3333 0.7500; neighbours 3 N at 1.90 Å
N ×6 at 0.8958 0.5973 0.7500; neighbours 1 Ir at 1.90 Å, 5 Sr at 2.62–2.89 Å
Volume 134.0 Å³ per formula unit, formation energy -3.46 eV per formula unit